## Relaxed crystal structure (calculated, machine-learned potential, ±0.05 eV/atom)

H9BrO4
Space group P2_1 (No. 4), 56 atoms in the conventional cell
Cell: a = 7.195 Å, b = 11.304 Å, c = 7.482 Å, β = 109.30 °
H ×2 at 0.2418 0.7624 0.6810; neighbours 1 O at 0.98 Å
H ×2 at 0.1339 0.6816 0.5079; neighbours 1 O at 0.97 Å
H ×2 at 0.4910 0.8330 0.3595; neighbours 1 O at 1.00 Å
H ×2 at 0.6394 0.7567 0.5381; neighbours 1 O at 1.06 Å
H ×2 at 0.3890 0.7533 0.4812; neighbours 1 O at 1.02 Å
H ×2 at 0.7957 0.7541 0.8035; neighbours 1 O at 0.99 Å
H ×2 at 0.8854 0.8376 0.6873; neighbours 1 O at 0.97 Å
H ×2 at 0.7683 0.6675 0.0537; neighbours 1 O at 0.97 Å
H ×2 at 0.8118 0.8012 0.1029; neighbours 1 O at 0.99 Å
H ×2 at 0.3307 0.8473 0.9963; neighbours 1 O at 0.97 Å
H ×2 at 0.4885 0.7658 0.9604; neighbours 1 O at 0.99 Å
H ×2 at 0.1464 0.5740 0.1088; neighbours 1 O at 0.99 Å
H ×2 at 0.2875 0.6575 0.0212; neighbours 1 O at 1.01 Å
H ×2 at 0.9761 0.3689 0.6227; neighbours 1 O at 0.97 Å
H ×2 at 0.1573 0.4497 0.7115; neighbours 1 O at 0.97 Å
H ×2 at 0.6656 0.4981 0.3191; neighbours 1 O at 0.97 Å
H ×2 at 0.5362 0.5040 0.4499; neighbours 1 O at 0.98 Å
H ×2 at 0.3807 0.5421 0.1728; neighbours 1 O at 1.04 Å
Br ×2 at 0.5189 0.5043 0.7571
Br ×2 at 0.9702 0.5280 0.2892
O ×2 at 0.2053 0.7557 0.5435; neighbours 2 H at 0.97 Å
O ×2 at 0.5013 0.7558 0.4268; neighbours 3 H at 1.00–1.06 Å
O ×2 at 0.8221 0.7611 0.6827; neighbours 2 H at 0.97 Å
O ×2 at 0.7331 0.7464 0.0028; neighbours 2 H at 0.97–0.99 Å
O ×2 at 0.3454 0.7723 0.9388; neighbours 2 H at 0.97–0.99 Å
O ×2 at 0.2608 0.5760 0.0642; neighbours 3 H at 0.99–1.04 Å
O ×2 at 0.0636 0.3991 0.7418; neighbours 2 H at 0.97 Å
O ×2 at 0.5333 0.4833 0.3223; neighbours 2 H at 0.97 Å
Volume 143.6 Å³ per formula unit, formation energy -1.021 eV/atom